Relaxed crystal structure (computed, ±0.03 eV per atom)

Ca2AlNbO6
Space group Fm-3m (No. 225), 40 atoms in the conventional cell
Cell: a = 7.641 Å
Ca ×8 at 0.2500 0.2500 0.7500; neighbours 12 O at 2.70 Å
Nb ×4 at 0.0000 0.0000 0.0000; neighbours 6 O at 1.95 Å
Al ×4 at 0.0000 0.5000 0.0000; neighbours 6 O at 1.87 Å
O ×24 at 0.2446 0.5000 0.0000; neighbours 1 Al at 1.87 Å, 1 Nb at 1.95 Å, 4 Ca at 2.70 Å
Volume 111.5 Å³ per formula unit, formation energy -32.98 eV per formula unit

Relaxed crystal structures (±0.05 eV/atom)

NbFe2Al
Space group Fm-3m (No. 225), 16 atoms in the conventional cell
Cell: a = 5.909 Å
Nb ×4 at 0.5000 0.5000 0.0000
Al ×4 at 0.0000 0.5000 0.0000
Fe ×8 at 0.2500 0.2500 0.2500
Volume 51.6 Å³ per formula unit, formation energy −0.346 eV/atom

Rb3Mn
Space group I4/mmm (No. 139), 8 atoms in the conventional cell
Cell: a = 6.445 Å, c = 11.518 Å
Rb ×4 at 0.5000 0.0000 0.7500
Rb ×2 at 0.5000 0.5000 0.0000
Mn ×2 at 0.5000 0.5000 0.5000
Volume 239.2 Å³ per formula unit, formation energy 0.470 eV/atom

Crystal structures of NbFeB (±7 meV/atom)

1) P-6m2, 34.4 Å³ per formula unit, energy above the lowest 450 meV/atom; a = 3.673 Å, c = 2.940 Å
   Nb (0.333, 0.667, 0.500): 6 B at 2.58 Å, 6 Fe at 2.58 Å, 8 Nb at 2.94–3.67 Å
   Fe (0.667, 0.333, 0.000): 3 B at 2.12 Å, 6 Nb at 2.58 Å, 2 Fe at 2.94 Å
   B (0.000, 0.000, 0.000): 3 Fe at 2.12 Å, 6 Nb at 2.58 Å
2) P-62m, 33.0 Å³ per formula unit, energy above the lowest 0 meV/atom; a = 5.990 Å, c = 3.191 Å
   Nb (0.412, 0.412, 0.000): 5 B at 2.41–2.47 Å, 6 Fe at 2.63–2.67 Å, 6 Nb at 3.13–3.19 Å
   Fe (0.760, 0.760, 0.500): 4 B at 2.15–2.33 Å, 4 Fe at 2.49–3.19 Å, 6 Nb at 2.63–2.67 Å
   B (0.667, 0.333, 0.500): 3 Fe at 2.33 Å, 6 Nb at 2.41 Å
   B (0.000, 0.000, 0.000): 6 Fe at 2.15 Å, 3 Nb at 2.47 Å

Relaxed crystal structure (±0.03 eV per atom)

### KNbB2O6
Space group Pmn2_1 (No. 31), 20 atoms in the conventional cell
Cell: a = 7.371 Å, b = 3.970 Å, c = 9.073 Å
K ×2; neighbours 10 O at 2.80–3.50 Å
Nb ×2; neighbours 6 O at 1.78–2.19 Å
B ×4; neighbours 3 O at 1.35–1.40 Å
O ×4; neighbours 1 B at 1.35 Å, 1 Nb at 2.01 Å, 2 K at 2.80–3.46 Å
O ×2; neighbours 2 B at 1.40 Å, 2 K at 2.90–3.02 Å
O ×2; neighbours 2 Nb at 1.78–2.19 Å
O ×4; neighbours 1 B at 1.35 Å, 1 Nb at 1.95 Å, 2 K at 2.93–3.50 Å
Volume 132.7 Å³ per formula unit, formation energy -27.38 eV per formula unit